## Relaxed crystal structures (computed, from a machine-learned potential, ±0.05 eV/atom)

KCeCuTe4
Space group P4/nmm (No. 129), 14 atoms in the conventional cell
Cell: a = 4.392 Å, c = 21.144 Å
K ×2; neighbours 8 Te at 3.44–3.69 Å, 4 Cu at 3.71 Å, 4 K at 4.39 Å
Ce ×2; neighbours 9 Te at 3.24–3.34 Å, 4 Ce at 4.39 Å
Cu ×2; neighbours 4 Te at 2.66 Å, 4 Cu at 3.11 Å, 4 K at 3.71 Å
Te ×4; neighbours 4 Te at 3.11 Å, 2 Ce at 3.34 Å, 2 K at 3.69 Å
Te ×2; neighbours 4 Cu at 2.66 Å, 4 K at 3.44 Å
Te ×2; neighbours 5 Ce at 3.24–3.28 Å
Volume 203.9 Å³ per formula unit, formation energy -1.021 eV/atom

---

Cu2Sb
Space group P4/nmm (No. 129), 6 atoms in the conventional cell
Cell: a = 3.966 Å, c = 6.083 Å
Cu ×2; neighbours 8 Cu at 2.59–2.80 Å, 4 Sb at 2.68 Å
Cu ×2; neighbours 4 Cu at 2.59 Å, 5 Sb at 2.61–2.81 Å
Sb ×2; neighbours 9 Cu at 2.61–2.81 Å
Volume 47.8 Å³ per formula unit, formation energy -0.061 eV/atom

---

CeNi2Sb2
Space group P4/nmm (No. 129), 10 atoms in the conventional cell
Cell: a = 4.444 Å, c = 9.861 Å
Ce ×2; neighbours 9 Ni at 3.25–3.76 Å, 9 Sb at 3.34–3.62 Å, 4 Ce at 4.44 Å
Ni ×2; neighbours 4 Sb at 2.55 Å, 4 Ce at 3.25 Å
Ni ×2; neighbours 5 Sb at 2.48–2.53 Å, 5 Ce at 3.42–3.76 Å
Sb ×2; neighbours 4 Ni at 2.53 Å, 4 Sb at 3.14 Å, 4 Ce at 3.39 Å
Sb ×2; neighbours 5 Ni at 2.48–2.55 Å, 5 Ce at 3.34–3.62 Å
Volume 97.4 Å³ per formula unit, formation energy -0.795 eV/atom

---

CsNbC6
Space group R3 (No. 146), 24 atoms in the conventional cell
Cell: a = 7.570 Å, c = 9.493 Å
Cs ×3; neighbours 12 C at 3.40–3.62 Å, 8 Nb at 4.63–4.81 Å, 6 Cs at 5.40 Å
Nb ×3; neighbours 6 C at 2.10–2.18 Å, 8 Cs at 4.63–4.81 Å
C ×9; neighbours 1 C at 1.25 Å, 1 Nb at 2.18 Å, 2 Cs at 3.41–3.56 Å
C ×9; neighbours 1 C at 1.25 Å, 1 Nb at 2.10 Å, 2 Cs at 3.40–3.62 Å
Volume 157.1 Å³ per formula unit, formation energy 0.741 eV/atom

---

LuRhIn
Space group Pnma (No. 62), 12 atoms in the conventional cell
Cell: a = 6.804 Å, b = 4.200 Å, c = 8.312 Å
Lu ×4; neighbours 5 Rh at 2.88–3.03 Å, 6 In at 3.17–3.31 Å, 6 Lu at 3.62–4.20 Å
In ×4; neighbours 4 Rh at 2.67–2.76 Å, 2 In at 3.03 Å, 6 Lu at 3.17–3.31 Å
Rh ×4; neighbours 4 In at 2.67–2.76 Å, 5 Lu at 2.88–3.03 Å
Volume 59.4 Å³ per formula unit, formation energy -0.821 eV/atom

---

Li3NiTi2O6
Space group C2/m (No. 12), 24 atoms in the conventional cell
Cell: a = 12.778 Å, b = 2.904 Å, c = 5.923 Å, β = 104.06 °
Li ×2; neighbours 6 O at 2.09–2.16 Å
Li ×4; neighbours 6 O at 2.10–2.17 Å
Ti ×4; neighbours 6 O at 1.89–2.05 Å
Ni ×2; neighbours 6 O at 2.07 Å
O ×4; neighbours 2 Ti at 2.00 Å, 1 Ni at 2.07 Å, 3 Li at 2.10 Å
O ×4; neighbours 3 Ti at 2.04 Å, 3 Li at 2.16 Å
O ×4; neighbours 1 Ti at 1.89 Å, 2 Ni at 2.07 Å, 3 Li at 2.09–2.13 Å
Volume 106.6 Å³ per formula unit, formation energy -2.594 eV/atom